Relaxed crystal structure (calculated, ±0.05 eV/atom)

### TbAu2Cd
Space group Fm-3m (No. 225), 16 atoms in the conventional cell
Cell: a = 6.870 Å
Tb ×4 at 0.0000 0.0000 0.0000; neighbours 8 Au at 2.97 Å, 6 Cd at 3.43 Å
Cd ×4 at 0.5000 0.5000 0.5000; neighbours 8 Au at 2.97 Å, 6 Tb at 3.43 Å
Au ×8 at 0.2500 0.2500 0.7500; neighbours 4 Cd at 2.97 Å, 4 Tb at 2.97 Å
Volume 81.1 Å³ per formula unit, formation energy -0.649 eV/atom
Same arrangement of atoms: LiDyIn2, CeHoIn2, PmAu2Pb, SrAcAu2


Relaxed crystal structure (±6 kJ/mol per atom)

### ThAu2Cd
Space group Fm-3m (No. 225), 16 atoms in the conventional cell
Cell: a = 7.033 Å
Th ×4 at 0.0000 0.5000 0.0000
Cd ×4 at 0.0000 0.0000 0.0000
Au ×8 at 0.2500 0.7500 0.7500
Volume 87.0 Å³ per formula unit, formation energy -223 kJ/mol